Relaxed crystal structures (calculated, machine-learned potential, ±1.2 kcal/mol per atom)

### Ce2TiCo16
Space group P-3m1 (No. 164), 38 atoms in the conventional cell
Cell: a = 8.342 Å, c = 8.151 Å
Ce ×2 at 0.3333 0.6667 0.7358; neighbours 19 Co at 2.77–3.23 Å, 1 Ti at 3.07 Å, 3 Ce at 4.82 Å
Ce ×2 at 0.0000 0.0000 0.2483; neighbours 18 Co at 2.94–3.26 Å, 5 Ce at 4.05–4.82 Å
Ti ×2 at 0.6667 0.3333 0.8878; neighbours 13 Co at 2.31–2.69 Å, 1 Ce at 3.07 Å
Co ×12 at 0.3285 0.3715 0.2504; neighbours 9 Co at 2.38–2.72 Å, 1 Ti at 2.69 Å, 2 Ce at 2.94–3.00 Å
Co ×6 at 0.1662 0.8338 0.5153; neighbours 9 Co at 2.41–2.60 Å, 3 Ce at 3.01–3.24 Å
Co ×6 at 0.8343 0.1657 0.0237; neighbours 8 Co at 2.42–2.55 Å, 1 Ti at 2.66 Å, 3 Ce at 3.01–3.26 Å
Co ×3 at 0.5000 0.5000 0.5000; neighbours 10 Co at 2.41–2.55 Å, 2 Ce at 3.08 Å
Co ×3 at 0.5000 0.5000 0.0000; neighbours 8 Co at 2.41 Å, 2 Ti at 2.58 Å, 2 Ce at 3.23 Å
Co ×2 at 0.3333 0.6667 0.3961; neighbours 1 Ti at 2.31 Å, 12 Co at 2.55–2.72 Å, 1 Ce at 2.77 Å
Volume 245.6 Å³ per formula unit, formation energy -57 kcal/mol

### CeYCo17
Space group R3m (No. 160), 57 atoms in the conventional cell
Cell: a = 8.299 Å, c = 12.130 Å
Ce ×3 at 0.3333 0.6667 0.3211; neighbours 19 Co at 2.96–3.26 Å, 4 Y at 3.79–4.80 Å
Y ×3 at 0.3333 0.6667 0.0089; neighbours 19 Co at 2.98–3.18 Å, 4 Ce at 3.79–4.80 Å
Co ×18 at 0.2885 0.2880 0.0005; neighbours 10 Co at 2.36–2.66 Å, 1 Ce at 2.97 Å, 1 Y at 2.98 Å
Co ×9 at 0.1658 0.8342 0.1791; neighbours 9 Co at 2.38–2.59 Å, 1 Ce at 2.96 Å, 2 Y at 3.10–3.17 Å
Co ×9 at 0.5023 0.4977 0.1527; neighbours 9 Co at 2.40–2.57 Å, 1 Y at 2.99 Å, 2 Ce at 3.10–3.17 Å
Co ×9 at 0.1678 0.8322 0.8350; neighbours 10 Co at 2.36–2.55 Å, 1 Y at 3.18 Å, 1 Ce at 3.26 Å
Co ×3 at 0.3333 0.6667 0.5703; neighbours 13 Co at 2.33–2.66 Å, 1 Ce at 3.02 Å
Co ×3 at 0.3333 0.6667 0.7627; neighbours 13 Co at 2.33–2.66 Å, 1 Y at 2.99 Å
Volume 241.2 Å³ per formula unit, formation energy -42 kcal/mol

Relaxed crystal structure (±0.05 eV per atom)

### CeCoZn2
Space group Cmcm (No. 63), 16 atoms in the conventional cell
Cell: a = 5.249 Å, b = 12.284 Å, c = 4.357 Å
Ce ×4 at 0.0000 0.2040 0.7500
Zn ×8 at 0.2438 0.4426 0.7500
Co ×4 at 0.5000 0.1270 0.7500
Volume 70.2 Å³ per formula unit, formation energy -0.92 eV per formula unit